Crystal structure (computed, ±0.03 eV per atom)

### Li4Co7Ti2O18
Space group Pbam (No. 55), 62 atoms in the conventional cell
Cell: a = 8.126 Å, b = 25.289 Å, c = 2.821 Å
Li ×4 at 0.7198 0.9645 0.0000; neighbours 5 O at 2.06–2.21 Å
Li ×4 at 0.6824 0.2079 0.0000; neighbours 5 O at 1.94–2.10 Å
Ti ×4 at 0.5115 0.1139 0.0000; neighbours 6 O at 1.84–2.21 Å, 2 Ti at 2.82 Å
Co ×2 at 0.5000 0.5000 0.0000; neighbours 6 O at 1.85–1.90 Å
Co ×4 at 0.5527 0.3073 0.0000; neighbours 6 O at 1.85–2.04 Å
Co ×4 at 0.6120 0.5877 0.5000; neighbours 6 O at 1.82–1.91 Å
Co ×4 at 0.6455 0.7927 0.5000; neighbours 6 O at 1.81–1.92 Å
O ×4 at 0.5332 0.4277 0.0000; neighbours 3 Co at 1.85–1.88 Å, 1 Li at 2.21 Å
O ×4 at 0.5738 0.9281 0.5000; neighbours 2 Ti at 1.90 Å, 2 Li at 2.06 Å
O ×4 at 0.5562 0.1677 0.5000; neighbours 1 Co at 1.92 Å, 2 Ti at 1.99 Å, 2 Li at 2.02 Å
O ×4 at 0.5404 0.6560 0.5000; neighbours 3 Co at 1.82–1.85 Å
O ×4 at 0.6081 0.7449 0.0000; neighbours 3 Co at 1.86–1.88 Å, 1 Li at 1.94 Å
O ×4 at 0.6510 0.5133 0.5000; neighbours 3 Co at 1.90 Å, 2 Li at 2.15 Å
O ×4 at 0.6449 0.2684 0.5000; neighbours 3 Co at 1.81–1.88 Å, 2 Li at 2.10 Å
O ×4 at 0.7151 0.8380 0.0000; neighbours 3 Co at 1.90–2.04 Å, 1 Ti at 2.21 Å
O ×4 at 0.7324 0.0969 0.0000; neighbours 1 Ti at 1.84 Å, 2 Co at 1.91 Å
Volume 289.8 Å³ per formula unit, formation energy -55.04 eV per formula unit